Relaxed crystal structure (computed, ±5 kJ/mol per atom)

### TiMoMn2
Space group Immm (No. 71), 8 atoms in the conventional cell
Cell: a = 3.017 Å, b = 4.281 Å, c = 8.421 Å
Ti ×2 at 0.5000 0.0000 0.5000
Mn ×4 at 0.0000 0.0000 0.2453
Mo ×2 at 0.0000 0.5000 0.5000
Volume 54.4 Å³ per formula unit, formation energy -3 kJ/mol

* * *

Relaxed crystal structures (±0.05 eV/atom)

### K3AgO2
Space group P2_12_12_1 (No. 19), 96 atoms in the conventional cell
Cell: a = 12.255 Å, b = 12.313 Å, c = 13.391 Å
K ×4 at 0.9899 0.0053 0.9336; neighbours 4 O at 2.60–2.78 Å
K ×4 at 0.1917 0.1929 0.8591; neighbours 4 O at 2.51–3.13 Å
K ×4 at 0.0052 0.7074 0.2788; neighbours 3 O at 2.65–2.75 Å
K ×4 at 0.7788 0.9784 0.5083; neighbours 4 O at 2.72–2.82 Å
K ×4 at 0.8049 0.8096 0.8546; neighbours 4 O at 2.51–3.03 Å
K ×4 at 0.0496 0.7505 0.7570; neighbours 4 O at 2.64–2.81 Å
K ×4 at 0.7652 0.9608 0.2420; neighbours 4 O at 2.74–2.99 Å
K ×4 at 0.0208 0.7810 0.5070; neighbours 4 O at 2.70–3.00 Å
K ×4 at 0.4876 0.2952 0.4936; neighbours 4 O at 2.67–2.95 Å
K ×4 at 0.2531 0.0400 0.2604; neighbours 4 O at 2.68–3.17 Å
K ×4 at 0.5742 0.5890 0.8694; neighbours 4 O at 2.59–3.12 Å
K ×4 at 0.2902 0.9896 0.0080; neighbours 4 O at 2.70–2.95 Å
Ag ×4 at 0.4982 0.5091 0.6461; neighbours 2 O at 2.00 Å
Ag ×4 at 0.5006 0.5019 0.3288; neighbours 2 O at 2.01–2.03 Å
Ag ×4 at 0.7712 0.7351 0.4032; neighbours 2 O at 2.01–2.03 Å
Ag ×4 at 0.2656 0.7444 0.9163; neighbours 2 O at 2.02 Å
O ×4 at 0.3798 0.6281 0.9372; neighbours 1 Ag at 2.02 Å, 6 K at 2.59–3.03 Å
O ×4 at 0.8814 0.3814 0.1582; neighbours 1 Ag at 2.01 Å, 6 K at 2.51–2.95 Å
O ×4 at 0.8441 0.1503 0.8881; neighbours 1 Ag at 2.01 Å, 5 K at 2.60–2.74 Å
O ×4 at 0.3529 0.1406 0.4123; neighbours 1 Ag at 2.03 Å, 6 K at 2.65–3.12 Å
O ×4 at 0.6194 0.8962 0.8600; neighbours 1 Ag at 2.00 Å, 5 K at 2.51–2.81 Å
O ×4 at 0.6171 0.3852 0.3274; neighbours 1 Ag at 2.03 Å, 6 K at 2.61–2.95 Å
O ×4 at 0.6174 0.3841 0.9286; neighbours 1 Ag at 2.03 Å, 7 K at 2.70–3.17 Å
O ×4 at 0.8870 0.8804 0.6705; neighbours 1 Ag at 2.01 Å, 6 K at 2.53–3.00 Å
Volume 126.3 Å³ per formula unit, formation energy -1.095 eV/atom

### Pb3As5S10
Space group P2_1 (No. 4), 72 atoms in the conventional cell
Cell: a = 8.182 Å, b = 7.958 Å, c = 27.400 Å, β = 97.57 °
As ×2 at 0.2316 0.3812 0.5936; neighbours 3 S at 2.24–2.33 Å
As ×2 at 0.9158 0.6005 0.3032; neighbours 2 S at 2.28–2.30 Å, 1 As at 2.46 Å
As ×2 at 0.9377 0.7838 0.8334; neighbours 3 S at 2.25–2.34 Å
As ×2 at 0.4294 0.1990 0.2038; neighbours 2 S at 2.30 Å
As ×2 at 0.4597 0.1436 0.9112; neighbours 3 S at 2.23–2.31 Å
As ×2 at 0.7572 0.8787 0.1836; neighbours 3 S at 2.19–2.32 Å
As ×2 at 0.0289 0.1353 0.9124; neighbours 3 S at 2.24–2.30 Å
As ×2 at 0.7834 0.3765 0.5839; neighbours 3 S at 2.23–2.31 Å
As ×2 at 0.3284 0.7089 0.6725; neighbours 3 S at 2.21–2.34 Å
As ×2 at 0.0774 0.3408 0.3023; neighbours 2 S at 2.25–2.30 Å, 1 As at 2.46 Å
Pb ×2 at 0.7846 0.3950 0.8175; neighbours 5 S at 2.71–3.41 Å
Pb ×2 at 0.5542 0.1376 0.6542; neighbours 7 S at 2.69–3.57 Å
Pb ×2 at 0.9883 0.2887 0.4589; neighbours 9 S at 2.85–3.48 Å
Pb ×2 at 0.5127 0.7629 0.5551; neighbours 7 S at 2.86–3.57 Å
Pb ×2 at 0.7613 0.2236 0.0315; neighbours 8 S at 2.80–3.47 Å
Pb ×2 at 0.7164 0.6523 0.9549; neighbours 8 S at 2.87–3.55 Å
S ×2 at 0.2126 0.4270 0.3747; neighbours 1 As at 2.25 Å, 3 Pb at 2.73–3.32 Å
S ×2 at 0.2540 0.2999 0.9399; neighbours 2 As at 2.30 Å, 2 Pb at 3.09–3.47 Å
S ×2 at 0.8411 0.4459 0.1293; neighbours 2 As at 2.24–2.34 Å, 1 Pb at 3.21 Å
S ×2 at 0.4715 0.0693 0.3564; neighbours 1 As at 2.21 Å, 2 Pb at 2.86–3.45 Å
S ×2 at 0.6825 0.5542 0.2481; neighbours 1 S at 2.08 Å, 1 As at 2.30 Å, 1 Pb at 3.57 Å
S ×2 at 0.9969 0.7189 0.4357; neighbours 2 As at 2.31–2.33 Å, 2 Pb at 2.93–3.48 Å
S ×2 at 0.6926 0.8981 0.8498; neighbours 2 As at 2.30 Å, 1 Pb at 3.47 Å
S ×2 at 0.2461 0.5307 0.5252; neighbours 1 As at 2.24 Å, 3 Pb at 2.88–3.23 Å
S ×2 at 0.5907 0.0942 0.1481; neighbours 2 As at 2.30–2.32 Å, 1 Pb at 3.55 Å
S ×2 at 0.2422 0.0453 0.4823; neighbours 1 As at 2.24 Å, 4 Pb at 2.85–3.57 Å
S ×2 at 0.4041 0.2997 0.7577; neighbours 1 S at 2.08 Å, 1 As at 2.30 Å, 2 Pb at 3.41–3.48 Å
S ×2 at 0.2970 0.9295 0.6192; neighbours 1 As at 2.28 Å, 3 Pb at 2.75–3.16 Å
S ×2 at 0.3155 0.8012 0.0686; neighbours 1 As at 2.23 Å, 3 Pb at 2.80–3.41 Å
S ×2 at 0.9890 0.4889 0.0169; neighbours 1 As at 2.28 Å, 3 Pb at 2.88–3.18 Å
S ×2 at 0.9586 0.9902 0.2338; neighbours 1 As at 2.19 Å, 1 Pb at 2.78 Å
S ×2 at 0.9063 0.0653 0.3633; neighbours 2 As at 2.27–2.34 Å, 1 Pb at 3.17 Å
S ×2 at 0.4978 0.9715 0.9764; neighbours 1 As at 2.24 Å, 4 Pb at 2.88–3.21 Å
S ×2 at 0.8753 0.0725 0.7438; neighbours 2 As at 2.28 Å, 2 Pb at 3.39–3.41 Å
S ×2 at 0.4314 0.7117 0.4410; neighbours 1 As at 2.23 Å, 2 Pb at 2.69–3.14 Å
S ×2 at 0.0405 0.0776 0.1102; neighbours 1 As at 2.25 Å, 3 Pb at 2.71–3.15 Å
Volume 442.1 Å³ per formula unit, formation energy -0.214 eV/atom

### CdCr4FeS8
Space group F-43m (No. 216), 56 atoms in the conventional cell
Cell: a = 10.102 Å
Cr ×16 at 0.3757 0.6243 0.6243; neighbours 6 S at 2.39–2.42 Å
Cd ×4 at 0.5000 0.5000 0.0000; neighbours 4 S at 2.45 Å
Fe ×4 at 0.2500 0.2500 0.7500; neighbours 4 S at 2.36 Å
S ×16 at 0.6400 0.3600 0.8600; neighbours 3 Cr at 2.39 Å, 1 Cd at 2.45 Å
S ×16 at 0.6152 0.8848 0.8848; neighbours 1 Fe at 2.36 Å, 3 Cr at 2.42 Å
Volume 257.7 Å³ per formula unit, formation energy -0.870 eV/atom
Same arrangement of atoms: CuAlCr4Se8, ZnCoCr4O8, AgAlCr4S8, LiCr4GaS8

### MnCoAl2
Space group P4/mmm (No. 123), 4 atoms in the conventional cell
Cell: a = 2.814 Å, c = 6.261 Å
Mn ×1 at 0.5000 0.5000 0.5000; neighbours 8 Al at 2.61 Å, 4 Mn at 2.81 Å, 2 Co at 3.13 Å
Al ×2 at 0.0000 0.0000 0.2301; neighbours 4 Co at 2.46 Å, 4 Mn at 2.61 Å, 5 Al at 2.81–2.88 Å
Co ×1 at 0.5000 0.5000 0.0000; neighbours 8 Al at 2.46 Å, 4 Co at 2.81 Å, 2 Mn at 3.13 Å
Volume 49.6 Å³ per formula unit, formation energy -0.409 eV/atom

### CaSmHg2
Space group Fm-3m (No. 225), 16 atoms in the conventional cell
Cell: a = 7.446 Å
Ca ×4 at 0.0000 0.0000 0.0000; neighbours 8 Hg at 3.22 Å, 6 Sm at 3.72 Å
Sm ×4 at 0.5000 0.5000 0.5000; neighbours 8 Hg at 3.22 Å, 6 Ca at 3.72 Å
Hg ×8 at 0.7500 0.2500 0.2500; neighbours 4 Ca at 3.22 Å, 4 Sm at 3.22 Å
Volume 103.2 Å³ per formula unit, formation energy -0.633 eV/atom
Same arrangement of atoms: RbKAu2, MgYZn2, CaMg2La, DyCdHg2

### Hg3ZrS2Br6
Space group P2_1/c (No. 14), 24 atoms in the conventional cell
Cell: a = 6.914 Å, b = 7.389 Å, c = 13.250 Å, β = 91.62 °
Zr ×2 at 0.0000 0.0000 0.5000; neighbours 6 Br at 2.59–2.63 Å
Hg ×4 at 0.5065 0.6938 0.7627; neighbours 2 S at 2.39 Å, 3 Br at 3.12–3.29 Å
Hg ×2 at 0.5000 0.0000 0.0000; neighbours 2 S at 2.43 Å, 4 Br at 3.02–3.07 Å
S ×4 at 0.3541 0.9539 0.8329; neighbours 3 Hg at 2.39–2.43 Å
Br ×4 at 0.1449 0.4493 0.8226; neighbours 1 Zr at 2.61 Å, 2 Hg at 3.20–3.29 Å
Br ×4 at 0.1270 0.3117 0.5628; neighbours 1 Zr at 2.59 Å, 1 Hg at 3.07 Å
Br ×4 at 0.3293 0.8569 0.5632; neighbours 1 Zr at 2.63 Å, 2 Hg at 3.02–3.12 Å
Volume 338.4 Å³ per formula unit, formation energy -0.894 eV/atom

### Sc2CoIr5B2
Space group P4/mbm (No. 127), 20 atoms in the conventional cell
Cell: a = 9.290 Å, c = 3.022 Å
Sc ×4 at 0.6765 0.1765 0.0000; neighbours 3 B at 2.60–2.84 Å, 10 Ir at 2.77–2.92 Å, 2 Sc at 3.02 Å, 2 Co at 3.42 Å
Co ×2 at 0.0000 0.0000 0.0000; neighbours 8 Ir at 2.59 Å, 2 Co at 3.02 Å, 4 Sc at 3.42 Å
B ×4 at 0.1253 0.6253 0.0000; neighbours 6 Ir at 2.18–2.23 Å, 3 Sc at 2.60–2.84 Å
Ir ×8 at 0.2153 0.0694 0.5000; neighbours 2 B at 2.18 Å, 2 Co at 2.59 Å, 6 Ir at 2.72–3.02 Å, 4 Sc at 2.83–2.92 Å
Ir ×2 at 0.5000 0.0000 0.5000; neighbours 4 B at 2.23 Å, 6 Ir at 2.72–3.02 Å, 4 Sc at 2.77 Å
Volume 130.4 Å³ per formula unit, formation energy -0.667 eV/atom
Same arrangement of atoms: Zr2FeRu5B2, Sc2FeIr5B2, Sc2Ir5GaB2, Sc2FeRh5B2

### Mg14LaCr
Space group Amm2 (No. 38), 32 atoms in the conventional cell
Cell: a = 10.345 Å, b = 6.332 Å, c = 11.489 Å
La ×2 at 0.5000 0.5000 0.6799; neighbours 2 Cr at 3.17 Å, 14 Mg at 3.24–4.29 Å
Mg ×2 at 0.0000 0.5000 0.6665; neighbours 12 Mg at 3.13–3.30 Å
Mg ×2 at 0.0000 0.0000 0.6680; neighbours 12 Mg at 3.16–3.31 Å
Mg ×4 at 0.5000 0.7576 0.4301; neighbours 1 Cr at 3.05 Å, 8 Mg at 3.07–3.30 Å, 2 La at 3.26–3.30 Å
Mg ×4 at 0.0000 0.7451 0.4169; neighbours 12 Mg at 3.09–3.37 Å
Mg ×8 at 0.2463 0.7527 0.5794; neighbours 10 Mg at 3.13–3.36 Å, 1 Cr at 3.19 Å, 1 La at 3.28 Å
Mg ×4 at 0.2377 0.0000 0.3346; neighbours 11 Mg at 3.09–3.34 Å, 1 La at 3.24 Å
Mg ×4 at 0.2692 0.5000 0.3230; neighbours 1 Cr at 3.04 Å, 11 Mg at 3.14–3.37 Å, 2 La at 4.29 Å
Cr ×2 at 0.5000 0.0000 0.6599; neighbours 8 Mg at 3.04–3.19 Å, 2 La at 3.17 Å
Volume 376.3 Å³ per formula unit, formation energy 0.078 eV/atom